## Crystal structures (calculated, machine-learned potential, ±0.7 kcal/mol per atom)

Li3Fe8B8O24
Space group P1 (No. 1), 43 atoms in the conventional cell
Cell: a = 5.153 Å, b = 9.001 Å, c = 9.826 Å, α = 89.42 °, β = 89.68 °, γ = 89.06 °
Li ×1 at 0.1510 0.1676 0.6371; neighbours 5 O at 1.91–2.29 Å
Li ×1 at 0.3417 0.3273 0.3740; neighbours 5 O at 1.90–2.38 Å
Li ×1 at 0.6758 0.6734 0.1375; neighbours 5 O at 1.93–2.31 Å
Fe ×1 at 0.1661 0.8278 0.6287; neighbours 5 O at 1.85–2.06 Å
Fe ×1 at 0.1799 0.4960 0.1303; neighbours 5 O at 1.86–2.04 Å
Fe ×1 at 0.3241 0.9933 0.8792; neighbours 5 O at 1.86–2.06 Å
Fe ×1 at 0.3366 0.6631 0.3789; neighbours 5 O at 1.91–2.16 Å
Fe ×1 at 0.6450 0.3485 0.6314; neighbours 5 O at 1.94–2.15 Å
Fe ×1 at 0.6686 0.0101 0.1313; neighbours 5 O at 1.90–2.03 Å
Fe ×1 at 0.8438 0.1544 0.3817; neighbours 5 O at 1.93–2.19 Å
Fe ×1 at 0.8305 0.5009 0.8732; neighbours 5 O at 1.86–2.14 Å
B ×1 at 0.1487 0.4980 0.6249; neighbours 3 O at 1.36–1.38 Å
B ×1 at 0.1602 0.8316 0.1246; neighbours 3 O at 1.35–1.39 Å
B ×1 at 0.3409 0.0030 0.3877; neighbours 3 O at 1.36–1.38 Å
B ×1 at 0.3382 0.6648 0.8869; neighbours 3 O at 1.35–1.39 Å
B ×1 at 0.6704 0.0015 0.6355; neighbours 3 O at 1.34–1.42 Å
B ×1 at 0.6848 0.3323 0.1341; neighbours 3 O at 1.36–1.40 Å
B ×1 at 0.8282 0.4929 0.3657; neighbours 3 O at 1.35–1.41 Å
B ×1 at 0.8200 0.1691 0.8748; neighbours 3 O at 1.36–1.39 Å
O ×1 at 0.0945 0.4879 0.3337; neighbours 1 B at 1.41 Å, 1 Li at 1.95 Å, 2 Fe at 2.04–2.08 Å
O ×1 at 0.0743 0.1414 0.8476; neighbours 1 B at 1.36 Å, 1 Fe at 1.86 Å, 1 Li at 2.11 Å
O ×1 at 0.2205 0.7918 0.8338; neighbours 1 B at 1.38 Å, 2 Fe at 1.95–2.06 Å
O ×1 at 0.2381 0.8705 0.4318; neighbours 1 B at 1.38 Å, 2 Fe at 2.00 Å
O ×1 at 0.2131 0.1341 0.4089; neighbours 1 B at 1.36 Å, 2 Li at 1.90–2.29 Å, 1 Fe at 1.93 Å
O ×1 at 0.1822 0.5475 0.9275; neighbours 1 B at 1.39 Å, 2 Fe at 1.95–2.04 Å
O ×1 at 0.2720 0.3648 0.6109; neighbours 1 B at 1.36 Å, 2 Li at 1.91–2.38 Å, 1 Fe at 1.94 Å
O ×1 at 0.3141 0.9473 0.0792; neighbours 1 B at 1.39 Å, 2 Fe at 1.99 Å
O ×1 at 0.2688 0.6276 0.5845; neighbours 1 B at 1.38 Å, 2 Fe at 1.92–2.07 Å
O ×1 at 0.2872 0.7005 0.1633; neighbours 1 B at 1.39 Å, 2 Fe at 1.96–2.16 Å, 1 Li at 2.03 Å
O ×1 at 0.4258 0.3457 0.1568; neighbours 1 B at 1.36 Å, 1 Fe at 1.86 Å, 1 Li at 2.18 Å
O ×1 at 0.4048 0.9980 0.6731; neighbours 1 B at 1.42 Å, 1 Li at 2.02 Å, 2 Fe at 2.03–2.06 Å
O ×1 at 0.5824 0.0028 0.3257; neighbours 1 B at 1.38 Å, 2 Fe at 1.96–2.02 Å
O ×1 at 0.5965 0.6561 0.9072; neighbours 1 B at 1.35 Å, 1 Fe at 1.86 Å, 1 Li at 2.31 Å
O ×1 at 0.7050 0.3043 0.8449; neighbours 1 B at 1.38 Å, 2 Fe at 1.92–2.15 Å
O ×1 at 0.7158 0.3667 0.4188; neighbours 1 B at 1.38 Å, 1 Li at 2.02 Å, 2 Fe at 2.05–2.12 Å
O ×1 at 0.6898 0.6171 0.3362; neighbours 1 B at 1.35 Å, 1 Fe at 1.91 Å, 1 Li at 2.01 Å
O ×1 at 0.6642 0.0584 0.9294; neighbours 1 B at 1.39 Å, 2 Fe at 1.93–2.03 Å
O ×1 at 0.8231 0.4547 0.0868; neighbours 1 B at 1.40 Å, 2 Fe at 1.93–2.14 Å, 1 Li at 2.16 Å
O ×1 at 0.8179 0.8771 0.6417; neighbours 1 B at 1.34 Å, 1 Fe at 1.85 Å
O ×1 at 0.7687 0.1359 0.5941; neighbours 1 B at 1.38 Å, 1 Li at 2.04 Å, 2 Fe at 2.04–2.13 Å
O ×1 at 0.8169 0.2023 0.1635; neighbours 1 B at 1.37 Å, 2 Fe at 1.93–2.19 Å
O ×1 at 0.8990 0.8435 0.1274; neighbours 1 B at 1.35 Å, 1 Fe at 1.90 Å, 1 Li at 1.93 Å
O ×1 at 0.8999 0.5086 0.6771; neighbours 1 B at 1.38 Å, 2 Fe at 1.96–2.02 Å
Volume 455.7 Å³ per formula unit, formation energy -2147 kcal/mol

---

Li6FeB3O9
Space group P2_1/c (No. 14), 76 atoms in the conventional cell
Cell: a = 6.830 Å, b = 16.839 Å, c = 6.236 Å, β = 104.29 °
Li ×4 at 0.9153 0.9989 0.3121; neighbours 4 O at 1.84–1.96 Å
Li ×4 at 0.8600 0.5517 0.3872; neighbours 4 O at 1.89–2.07 Å
Li ×4 at 0.7002 0.4566 0.0471; neighbours 4 O at 1.93–2.11 Å
Li ×4 at 0.7418 0.7085 0.3713; neighbours 5 O at 1.88–2.46 Å
Li ×4 at 0.5827 0.2920 0.0497; neighbours 5 O at 1.92–2.39 Å
Li ×4 at 0.5467 0.9507 0.1541; neighbours 4 O at 1.86–2.47 Å
Fe ×4 at 0.9234 0.2120 0.3427; neighbours 6 O at 1.98–2.11 Å
B ×4 at 0.9177 0.3638 0.3416; neighbours 3 O at 1.33–1.39 Å
B ×4 at 0.7195 0.8789 0.5043; neighbours 3 O at 1.36–1.41 Å
B ×4 at 0.5543 0.1180 0.1777; neighbours 3 O at 1.36–1.41 Å
O ×4 at 0.0408 0.6828 0.4689; neighbours 1 B at 1.39 Å, 1 Li at 2.03 Å, 2 Fe at 2.08–2.11 Å
O ×4 at 0.8628 0.5635 0.0581; neighbours 1 B at 1.36 Å, 4 Li at 1.88–2.11 Å
O ×4 at 0.9165 0.4426 0.3398; neighbours 1 B at 1.33 Å, 4 Li at 1.91–2.06 Å
O ×4 at 0.8823 0.3159 0.1548; neighbours 1 B at 1.39 Å, 1 Li at 2.03 Å, 2 Fe at 2.09 Å
O ×4 at 0.7771 0.7003 0.0608; neighbours 1 B at 1.41 Å, 3 Li at 1.92–2.39 Å, 1 Fe at 1.99 Å
O ×4 at 0.6742 0.0527 0.2247; neighbours 1 B at 1.36 Å, 4 Li at 1.84–2.47 Å
O ×4 at 0.6286 0.1950 0.2428; neighbours 1 B at 1.41 Å, 1 Fe at 1.98 Å, 3 Li at 2.01–2.46 Å
O ×4 at 0.6416 0.6104 0.4403; neighbours 1 B at 1.36 Å, 3 Li at 1.88–1.92 Å
O ×4 at 0.4775 0.3947 0.0960; neighbours 1 B at 1.36 Å, 3 Li at 1.86–1.93 Å
Volume 173.7 Å³ per formula unit, formation energy -1049 kcal/mol